Relaxed crystal structures (computed, machine-learned potential, ±3 kJ/mol per atom)

NdMnO3
Space group P2_1/c (No. 14), 20 atoms in the conventional cell
Cell: a = 7.560 Å, b = 5.451 Å, c = 5.677 Å, β = 90.74 °
Nd ×4; neighbours 9 O at 2.35–3.19 Å
Mn ×2; neighbours 6 O at 1.91–2.16 Å
Mn ×2; neighbours 6 O at 1.93–2.15 Å
O ×4; neighbours 2 Mn at 1.96 Å, 3 Nd at 2.35–3.19 Å
O ×4; neighbours 2 Mn at 1.93–2.15 Å, 3 Nd at 2.37–2.67 Å
O ×4; neighbours 2 Mn at 1.91–2.16 Å, 3 Nd at 2.35–2.63 Å
Volume 58.5 Å³ per formula unit, formation energy −1444 kJ/mol

NdMn7O12
Space group C2/m (No. 12), 40 atoms in the conventional cell
Cell: a = 10.464 Å, b = 7.328 Å, c = 7.463 Å, β = 134.46 °
Nd ×2; neighbours 12 O at 2.57–2.70 Å
Mn ×2; neighbours 4 O at 1.91 Å
Mn ×4; neighbours 6 O at 1.90–2.08 Å
Mn ×2; neighbours 4 O at 1.92–1.94 Å
Mn ×4; neighbours 6 O at 1.91–2.10 Å
Mn ×2; neighbours 4 O at 1.91 Å
O ×8; neighbours 3 Mn at 1.91–2.08 Å, 1 Nd at 2.65 Å
O ×8; neighbours 3 Mn at 1.90–2.10 Å, 1 Nd at 2.59 Å
O ×4; neighbours 3 Mn at 1.92–1.96 Å, 1 Nd at 2.70 Å
O ×4; neighbours 3 Mn at 1.94–1.98 Å, 1 Nd at 2.57 Å
Volume 204.2 Å³ per formula unit, formation energy −4389 kJ/mol

Nd2MnP2O
Space group Amm2 (No. 38), 12 atoms in the conventional cell
Cell: a = 3.727 Å, b = 3.916 Å, c = 18.260 Å
Nd ×2; neighbours 2 O at 2.34 Å, 4 P at 2.99 Å, 2 Mn at 3.47 Å
Nd ×2; neighbours 1 O at 2.15 Å, 4 P at 2.89 Å, 2 Mn at 3.28 Å
Mn ×2; neighbours 4 P at 2.45–2.58 Å, 4 Nd at 3.28–3.47 Å, 2 Mn at 3.73 Å
P ×2; neighbours 2 Mn at 2.58 Å, 4 Nd at 2.89 Å
P ×2; neighbours 2 Mn at 2.45 Å, 4 Nd at 2.99 Å
O ×2; neighbours 3 Nd at 2.15–2.34 Å
Volume 133.2 Å³ per formula unit, formation energy −949 kJ/mol

NdMnPO
Space group P4/nmm (No. 129), 8 atoms in the conventional cell
Cell: a = 3.968 Å, c = 8.613 Å
Nd ×2; neighbours 4 O at 2.31 Å, 4 P at 3.28 Å, 4 Mn at 3.70 Å
Mn ×2; neighbours 4 P at 2.45 Å, 4 Mn at 2.81 Å, 4 Nd at 3.70 Å
P ×2; neighbours 4 Mn at 2.45 Å, 4 Nd at 3.28 Å
O ×2; neighbours 4 Nd at 2.31 Å
Volume 67.8 Å³ per formula unit, formation energy −825 kJ/mol
Same arrangement of atoms: CaFeAsF, SmFePO, BaCuTeF, SrFeAsF